Crystal structures of Li3Mn2SnO6 (computed, ±1.9 kcal/mol)

a) P-1, 118.3 Å³ per formula unit, relative energy 0.0 kcal/mol; a = 6.093 Å, b = 6.748 Å, c = 6.757 Å, α = 94.7 °, β = 103.1 °, γ = 116.6 °
   Li: 6 O at 1.99–2.48 Å
   Mn: 6 O at 1.92–2.32 Å
   Sn: 6 O at 2.05–2.08 Å
   O: 1 to 3 Mn at 1.92–2.32 Å, 0 to 2 Sn at 2.05–2.08 Å, 3 Li at 1.99–2.48 Å
b) P1, 118.4 Å³ per formula unit, relative energy 1.0 kcal/mol; a = 3.080 Å, b = 6.080 Å, c = 6.648 Å, α = 101.6 °, β = 102.8 °, γ = 92.4 °
   Li: 5 to 6 O at 1.99–2.40 Å
   Mn: 6 O at 1.90–2.32 Å
   Sn: 6 O at 2.00–2.10 Å
   O: 0 to 2 Sn at 2.00–2.10 Å, 2 to 3 Li at 1.99–2.40 Å, 1 to 3 Mn at 1.90–2.32 Å
c) P-1, 117.6 Å³ per formula unit, relative energy 0.4 kcal/mol; a = 5.984 Å, b = 6.075 Å, c = 6.789 Å, α = 103.0 °, β = 101.6 °, γ = 90.2 °
   Li: 5 to 6 O at 2.04–2.45 Å
   Mn: 6 O at 1.91–2.35 Å
   Sn: 6 O at 2.04–2.08 Å
   O: 1 to 3 Mn at 1.91–2.35 Å, 0 to 2 Sn at 2.04–2.08 Å, 2 to 3 Li at 2.04–2.45 Å